## Crystal structure (calculated, ±0.03 eV/atom)

### LiSm4Tm4O12
Space group P1 (No. 1), 21 atoms in the conventional cell
Cell: a = 5.688 Å, b = 6.069 Å, c = 8.329 Å, α = 88.88 °, β = 89.64 °, γ = 89.30 °
Li ×1 at 0.8606 0.7537 0.1493; neighbours 4 O at 1.84–2.03 Å
Sm ×1 at 0.9775 0.9334 0.7514; neighbours 8 O at 2.30–3.09 Å
Sm ×1 at 0.4550 0.5586 0.2465; neighbours 7 O at 2.27–2.98 Å
Sm ×1 at 0.5247 0.4355 0.7464; neighbours 8 O at 2.28–3.05 Å
Sm ×1 at 0.0308 0.0924 0.2736; neighbours 7 O at 2.41–2.80 Å
Tm ×1 at 0.4823 0.9916 0.9973; neighbours 6 O at 2.20–2.28 Å
Tm ×1 at 0.5057 0.9967 0.4994; neighbours 6 O at 2.19–2.29 Å
Tm ×1 at 0.0070 0.4629 0.9791; neighbours 6 O at 2.14–2.36 Å
Tm ×1 at 0.0005 0.5077 0.5010; neighbours 6 O at 2.19–2.30 Å
O ×1 at 0.6320 0.9230 0.2465; neighbours 1 Li at 1.84 Å, 2 Tm at 2.27 Å, 2 Sm at 2.44–2.52 Å
O ×1 at 0.2069 0.7960 0.4302; neighbours 2 Tm at 2.19 Å, 3 Sm at 2.41–3.09 Å
O ×1 at 0.1705 0.7939 0.0665; neighbours 1 Li at 1.91 Å, 2 Tm at 2.22–2.35 Å, 3 Sm at 2.61–2.96 Å
O ×1 at 0.7054 0.7047 0.5913; neighbours 2 Tm at 2.19–2.22 Å, 2 Sm at 2.31–2.50 Å
O ×1 at 0.6958 0.6870 0.9402; neighbours 1 Li at 2.03 Å, 2 Tm at 2.24–2.26 Å, 3 Sm at 2.46–2.98 Å
O ×1 at 0.1461 0.5630 0.7469; neighbours 2 Tm at 2.16–2.25 Å, 2 Sm at 2.28–2.43 Å
O ×1 at 0.8615 0.4703 0.2447; neighbours 1 Li at 1.88 Å, 2 Tm at 2.30–2.36 Å, 2 Sm at 2.37–2.48 Å
O ×1 at 0.3163 0.3025 0.0725; neighbours 2 Tm at 2.14–2.20 Å, 3 Sm at 2.30–3.05 Å
O ×1 at 0.3234 0.3166 0.4364; neighbours 2 Tm at 2.23 Å, 3 Sm at 2.27–2.94 Å
O ×1 at 0.7923 0.1883 0.9129; neighbours 2 Tm at 2.16–2.24 Å, 2 Sm at 2.31–2.53 Å
O ×1 at 0.8165 0.1936 0.5676; neighbours 2 Tm at 2.23–2.24 Å, 3 Sm at 2.36–2.80 Å
O ×1 at 0.3537 0.0679 0.7486; neighbours 2 Tm at 2.24–2.29 Å, 2 Sm at 2.30–2.44 Å
Volume 287.4 Å³ per formula unit, formation energy -3.578 eV/atom